Polymorphs of LiTiS2O2 (computed, machine-learned potential, ±0.9 kcal/mol)

A) C2/m, 96.3 Å³ per formula unit, relative energy 0.0 kcal/mol; a = 5.814 Å, b = 3.496 Å, c = 9.761 Å, β = 104.0 °
   Li (0.500, 0.500, 0.000): 4 O at 1.87 Å
   Ti (0.500, 0.500, 0.500): 6 S at 2.40–2.43 Å
   S (0.276, 0.000, 0.352): 3 Ti at 2.40–2.43 Å
   O (0.466, 0.000, 0.062): 1 O at 1.35 Å, 2 Li at 1.87 Å

B) C2/m, 97.8 Å³ per formula unit, relative energy 0.4 kcal/mol; a = 5.808 Å, b = 3.493 Å, c = 9.732 Å, β = 97.9 °
   Li (0.000, 0.000, 0.500): 4 O at 1.87 Å
   Ti (0.000, 0.000, 0.000): 6 S at 2.40–2.43 Å
   S (0.302, 0.000, 0.855): 3 Ti at 2.40–2.43 Å
   O (0.428, 0.000, 0.439): 1 O at 1.36 Å, 2 Li at 1.87 Å